Crystal structures (computed, machine-learned potential, ±0.03 eV per atom)

### MgFe6O7F5
Space group P1 (No. 1), 19 atoms in the conventional cell
Cell: a = 4.853 Å, b = 5.560 Å, c = 7.697 Å, α = 84.08 °, β = 87.64 °, γ = 87.46 °
Mg ×1; neighbours 3 F at 1.91–2.06 Å, 3 O at 1.92–2.00 Å
Fe ×1; neighbours 3 O at 1.84–1.94 Å, 3 F at 2.03–2.32 Å
Fe ×1; neighbours 5 O at 1.87–2.23 Å, 1 F at 2.15 Å
Fe ×1; neighbours 4 O at 1.89–2.06 Å, 2 F at 2.07–2.09 Å
Fe ×1; neighbours 3 O at 1.91–2.25 Å, 3 F at 2.06–2.13 Å
Fe ×1; neighbours 3 O at 1.87–1.92 Å, 2 F at 2.01–2.12 Å
Fe ×1; neighbours 3 O at 1.81–2.09 Å, 3 F at 1.97–2.24 Å
O ×1; neighbours 3 Fe at 1.87–2.23 Å, 1 Mg at 1.97 Å
O ×1; neighbours 3 Fe at 1.81–1.96 Å
O ×1; neighbours 1 Mg at 1.92 Å, 3 Fe at 1.94–2.25 Å
O ×1; neighbours 3 Fe at 1.84–2.06 Å
O ×1; neighbours 3 Fe at 1.89–1.92 Å
O ×1; neighbours 3 Fe at 1.90–1.99 Å
O ×1; neighbours 3 Fe at 1.88–2.13 Å, 1 Mg at 2.00 Å
F ×1; neighbours 3 Fe at 2.01–2.09 Å
F ×1; neighbours 1 Mg at 2.01 Å, 3 Fe at 2.06–2.22 Å
F ×1; neighbours 1 Mg at 1.91 Å, 3 Fe at 2.15–2.32 Å
F ×1; neighbours 3 Fe at 1.97–2.12 Å
F ×1; neighbours 2 Fe at 2.03–2.13 Å, 1 Mg at 2.06 Å
Volume 206.2 Å³ per formula unit, formation energy -38.93 eV per formula unit

### MgFe8O14F2
Space group P1 (No. 1), 25 atoms in the conventional cell
Cell: a = 4.976 Å, b = 5.027 Å, c = 11.407 Å, α = 89.04 °, β = 89.19 °, γ = 77.26 °
Mg ×1; neighbours 1 F at 1.85 Å, 3 O at 1.89–1.98 Å
Fe ×1; neighbours 5 O at 1.87–2.06 Å, 1 F at 2.21 Å
Fe ×1; neighbours 6 O at 1.78–1.95 Å
Fe ×1; neighbours 5 O at 1.71–1.96 Å, 1 F at 2.10 Å
Fe ×1; neighbours 5 O at 1.89–2.04 Å, 1 F at 2.07 Å
Fe ×1; neighbours 5 O at 1.81–2.07 Å
Fe ×1; neighbours 4 O at 1.88–1.99 Å, 1 F at 2.08 Å
Fe ×1; neighbours 5 O at 1.83–2.06 Å
Fe ×1; neighbours 4 O at 1.89–1.95 Å, 1 F at 2.03 Å
O ×1; neighbours 3 Fe at 1.81–1.95 Å
O ×1; neighbours 2 Fe at 1.71–1.93 Å
O ×1; neighbours 3 Fe at 1.83–2.01 Å
O ×1; neighbours 2 Fe at 1.80 Å
O ×1; neighbours 3 Fe at 1.97–2.07 Å, 1 Mg at 1.98 Å
O ×1; neighbours 3 Fe at 1.89–1.92 Å
O ×1; neighbours 3 Fe at 1.80–1.99 Å
O ×1; neighbours 3 Fe at 1.90–1.91 Å
O ×1; neighbours 1 Mg at 1.97 Å, 3 Fe at 1.97–2.05 Å
O ×1; neighbours 3 Fe at 1.90–1.93 Å
O ×1; neighbours 3 Fe at 1.89–1.92 Å
O ×1; neighbours 2 Fe at 1.78–2.06 Å, 1 Mg at 1.89 Å
O ×1; neighbours 3 Fe at 1.87–1.96 Å
O ×1; neighbours 3 Fe at 1.88–2.04 Å
F ×1; neighbours 3 Fe at 2.03–2.10 Å
F ×1; neighbours 1 Mg at 1.85 Å, 2 Fe at 2.07–2.21 Å
Volume 278.2 Å³ per formula unit, formation energy -39.31 eV per formula unit

### MgFe10O16F4
Space group P1 (No. 1), 31 atoms in the conventional cell
Cell: a = 4.791 Å, b = 5.573 Å, c = 12.412 Å, α = 99.01 °, β = 90.73 °, γ = 91.39 °
Mg ×1; neighbours 1 F at 1.90 Å, 5 O at 1.96–2.08 Å
Fe ×1; neighbours 5 O at 1.80–2.21 Å, 1 F at 1.98 Å
Fe ×1; neighbours 5 O at 1.93–2.06 Å, 1 F at 2.05 Å
Fe ×1; neighbours 4 O at 1.87–2.09 Å, 2 F at 2.01–2.04 Å
Fe ×1; neighbours 5 O at 1.80–1.94 Å, 1 F at 2.31 Å
Fe ×1; neighbours 5 O at 1.92–2.03 Å, 1 F at 2.22 Å
Fe ×1; neighbours 5 O at 1.87–2.56 Å, 1 F at 2.14 Å
Fe ×1; neighbours 5 O at 1.88–2.56 Å, 1 F at 2.05 Å
Fe ×1; neighbours 5 O at 1.84–2.02 Å, 1 F at 2.23 Å
Fe ×1; neighbours 4 O at 1.84–2.25 Å, 2 F at 2.03–2.12 Å
Fe ×1; neighbours 5 O at 1.84–1.96 Å, 1 F at 2.33 Å
O ×1; neighbours 3 Fe at 1.87–1.98 Å
O ×1; neighbours 3 Fe at 1.86–1.93 Å
O ×1; neighbours 3 Fe at 1.86–1.97 Å, 1 Mg at 1.96 Å
O ×1; neighbours 3 Fe at 1.85–2.21 Å
O ×1; neighbours 3 Fe at 1.84–2.06 Å
O ×1; neighbours 3 Fe at 1.80–2.56 Å, 1 Mg at 2.08 Å
O ×1; neighbours 3 Fe at 1.93–2.03 Å, 1 Mg at 2.01 Å
O ×1; neighbours 3 Fe at 1.85–1.95 Å
O ×1; neighbours 3 Fe at 1.87–1.93 Å
O ×1; neighbours 3 Fe at 1.80–2.56 Å, 1 Mg at 2.01 Å
O ×1; neighbours 3 Fe at 1.80–2.02 Å
O ×1; neighbours 3 Fe at 1.80–1.98 Å
O ×1; neighbours 3 Fe at 1.85–2.25 Å, 1 Mg at 2.00 Å
O ×1; neighbours 3 Fe at 1.84–2.09 Å
O ×1; neighbours 3 Fe at 1.85–2.00 Å
O ×1; neighbours 3 Fe at 1.84–2.03 Å
F ×1; neighbours 3 Fe at 1.98–2.33 Å
F ×1; neighbours 3 Fe at 2.04–2.23 Å
F ×1; neighbours 1 Mg at 1.90 Å, 3 Fe at 2.03–2.31 Å
F ×1; neighbours 3 Fe at 2.05–2.22 Å
Volume 327.2 Å³ per formula unit, formation energy -52.39 eV per formula unit

### MgFe10O16F4
Space group P1 (No. 1), 31 atoms in the conventional cell
Cell: a = 4.973 Å, b = 5.530 Å, c = 12.285 Å, α = 98.76 °, β = 91.96 °, γ = 95.03 °
Mg ×1; neighbours 1 F at 1.90 Å, 5 O at 1.94–2.15 Å
Fe ×1; neighbours 5 O at 1.91–2.04 Å, 1 F at 2.04 Å
Fe ×1; neighbours 5 O at 1.88–2.06 Å, 1 F at 2.14 Å
Fe ×1; neighbours 4 O at 1.87–2.03 Å, 2 F at 1.98–2.12 Å
Fe ×1; neighbours 5 O at 1.79–1.92 Å, 1 F at 2.24 Å
Fe ×1; neighbours 5 O at 1.81–1.95 Å, 1 F at 2.14 Å
Fe ×1; neighbours 4 O at 1.84–2.00 Å, 1 F at 2.01 Å
Fe ×1; neighbours 4 O at 1.88–1.95 Å, 1 F at 2.01 Å
Fe ×1; neighbours 5 O at 1.83–2.04 Å
Fe ×1; neighbours 3 O at 1.85–1.91 Å, 2 F at 2.01–2.03 Å
Fe ×1; neighbours 5 O at 1.84–2.00 Å
O ×1; neighbours 3 Fe at 1.94–1.99 Å, 1 Mg at 2.03 Å
O ×1; neighbours 3 Fe at 1.84–1.95 Å
O ×1; neighbours 3 Fe at 1.85–1.92 Å
O ×1; neighbours 3 Fe at 1.84–2.04 Å
O ×1; neighbours 3 Fe at 1.91–2.06 Å, 1 Mg at 2.08 Å
O ×1; neighbours 3 Fe at 1.84–1.95 Å
O ×1; neighbours 2 Fe at 1.79–1.83 Å
O ×1; neighbours 3 Fe at 1.87–1.92 Å
O ×1; neighbours 2 Fe at 1.87 Å, 1 Mg at 1.94 Å
O ×1; neighbours 2 Fe at 1.80 Å
O ×1; neighbours 3 Fe at 1.83–1.91 Å
O ×1; neighbours 3 Fe at 1.85–2.00 Å
O ×1; neighbours 3 Fe at 1.86–1.90 Å
O ×1; neighbours 3 Fe at 1.89–2.04 Å, 1 Mg at 2.15 Å
O ×1; neighbours 3 Fe at 1.84–2.03 Å
O ×1; neighbours 3 Fe at 1.94–2.05 Å, 1 Mg at 2.04 Å
F ×1; neighbours 2 Fe at 1.98–2.04 Å
F ×1; neighbours 1 Mg at 1.90 Å, 2 Fe at 2.12–2.14 Å
F ×1; neighbours 3 Fe at 2.01–2.24 Å
F ×1; neighbours 3 Fe at 2.01–2.14 Å
Volume 332.3 Å³ per formula unit, formation energy -53.49 eV per formula unit

### MgFe10O16F4
Space group P1 (No. 1), 31 atoms in the conventional cell
Cell: a = 5.047 Å, b = 5.607 Å, c = 12.439 Å, α = 98.01 °, β = 93.81 °, γ = 97.56 °
Mg ×1; neighbours 1 F at 1.86 Å, 4 O at 1.93–2.18 Å
Fe ×1; neighbours 4 O at 1.87–1.96 Å, 1 F at 2.02 Å
Fe ×1; neighbours 4 O at 1.82–2.07 Å, 1 F at 2.02 Å
Fe ×1; neighbours 3 O at 1.82–1.96 Å, 2 F at 2.00 Å
Fe ×1; neighbours 5 O at 1.83–2.06 Å
Fe ×1; neighbours 5 O at 1.83–2.00 Å
Fe ×1; neighbours 5 O at 1.85–2.05 Å
Fe ×1; neighbours 5 O at 1.94–2.03 Å, 1 F at 2.01 Å
Fe ×1; neighbours 5 O at 1.80–1.98 Å, 1 F at 2.27 Å
Fe ×1; neighbours 4 O at 1.91–2.00 Å, 2 F at 1.97–1.99 Å
Fe ×1; neighbours 5 O at 1.80–1.94 Å, 1 F at 2.12 Å
O ×1; neighbours 3 Fe at 1.85–1.98 Å
O ×1; neighbours 3 Fe at 1.86–2.00 Å
O ×1; neighbours 3 Fe at 1.83–1.94 Å
O ×1; neighbours 2 Fe at 1.80 Å
O ×1; neighbours 3 Fe at 1.82–1.96 Å
O ×1; neighbours 1 Mg at 1.93 Å, 3 Fe at 1.95–2.07 Å
O ×1; neighbours 3 Fe at 1.84–1.97 Å
O ×1; neighbours 3 Fe at 1.83–2.03 Å
O ×1; neighbours 3 Fe at 1.96–2.05 Å, 1 Mg at 2.13 Å
O ×1; neighbours 3 Fe at 1.85–2.02 Å
O ×1; neighbours 3 Fe at 1.82–1.92 Å
O ×1; neighbours 3 Fe at 1.84–1.94 Å
O ×1; neighbours 3 Fe at 1.90–2.05 Å, 1 Mg at 2.18 Å
O ×1; neighbours 2 Fe at 1.80–1.84 Å
O ×1; neighbours 3 Fe at 1.87–1.95 Å
O ×1; neighbours 2 Fe at 1.81–1.99 Å, 1 Mg at 1.94 Å
F ×1; neighbours 3 Fe at 2.01–2.12 Å
F ×1; neighbours 3 Fe at 2.00–2.27 Å
F ×1; neighbours 1 Mg at 1.86 Å, 1 Fe at 1.99 Å
F ×1; neighbours 2 Fe at 1.97–2.01 Å
Volume 344.3 Å³ per formula unit, formation energy -51.85 eV per formula unit

### MgFe8O8F8
Space group Pm (No. 6), 25 atoms in the conventional cell
Cell: a = 9.348 Å, b = 3.020 Å, c = 9.609 Å, β = 90.06 °
Mg ×1; neighbours 6 O at 1.94–2.09 Å
Fe ×1; neighbours 3 O at 1.89 Å, 3 F at 2.11 Å
Fe ×1; neighbours 6 O at 1.89–2.26 Å
Fe ×1; neighbours 3 O at 1.88–1.90 Å, 3 F at 2.07–2.12 Å
Fe ×1; neighbours 3 O at 1.88 Å, 3 F at 2.06–2.14 Å
Fe ×1; neighbours 3 F at 2.02–2.05 Å, 3 O at 2.15–2.18 Å
Fe ×1; neighbours 6 F at 2.01–2.05 Å
Fe ×1; neighbours 3 O at 1.92–2.00 Å, 3 F at 2.05–2.08 Å
Fe ×1; neighbours 3 O at 1.93–2.01 Å, 3 F at 2.03–2.07 Å
O ×1; neighbours 3 Fe at 1.88–1.90 Å
O ×1; neighbours 3 Fe at 1.89 Å
O ×1; neighbours 3 Fe at 1.89 Å
O ×1; neighbours 3 Fe at 1.88 Å
O ×1; neighbours 3 Fe at 2.00–2.15 Å, 2 Mg at 2.09 Å
O ×1; neighbours 3 Fe at 1.93–2.18 Å, 1 Mg at 1.95 Å
O ×1; neighbours 3 Fe at 1.92–2.26 Å, 1 Mg at 1.94 Å
O ×1; neighbours 3 Fe at 2.01–2.23 Å, 2 Mg at 2.08 Å
F ×1; neighbours 3 Fe at 2.02–2.12 Å
F ×1; neighbours 3 Fe at 2.01–2.14 Å
F ×1; neighbours 3 Fe at 2.05–2.07 Å
F ×1; neighbours 3 Fe at 2.05 Å
F ×1; neighbours 3 Fe at 2.03–2.05 Å
F ×1; neighbours 3 Fe at 2.05–2.08 Å
F ×1; neighbours 3 Fe at 2.07–2.12 Å
F ×1; neighbours 3 Fe at 2.05–2.11 Å
Volume 271.3 Å³ per formula unit, formation energy -53.00 eV per formula unit

### MgFe12O12F12
Space group Pm (No. 6), 37 atoms in the conventional cell
Cell: a = 9.569 Å, b = 3.037 Å, c = 14.050 Å, β = 90.78 °
Mg ×1; neighbours 4 F at 1.89–1.95 Å, 2 O at 2.17 Å
Fe ×1; neighbours 5 O at 1.94–2.00 Å, 1 F at 2.27 Å
Fe ×1; neighbours 3 O at 1.86–1.87 Å, 3 F at 2.14–2.19 Å
Fe ×1; neighbours 6 F at 2.01–2.06 Å
Fe ×1; neighbours 3 O at 1.87–1.93 Å, 3 F at 2.12–2.14 Å
Fe ×1; neighbours 3 O at 1.90 Å, 3 F at 2.03–2.08 Å
Fe ×1; neighbours 3 O at 1.84–1.92 Å, 3 F at 2.09–2.12 Å
Fe ×1; neighbours 3 O at 1.89–1.99 Å, 3 F at 2.05–2.11 Å
Fe ×1; neighbours 4 O at 1.86–2.05 Å, 2 F at 2.06 Å
Fe ×1; neighbours 3 O at 1.90 Å, 3 F at 2.07–2.09 Å
Fe ×1; neighbours 4 O at 1.79–2.02 Å
Fe ×1; neighbours 3 O at 1.88–2.11 Å, 3 F at 2.09–2.40 Å
Fe ×1; neighbours 3 O at 1.90–1.98 Å, 3 F at 2.05–2.08 Å
O ×1; neighbours 3 Fe at 1.87–1.93 Å
O ×1; neighbours 3 Fe at 1.84–1.96 Å
O ×1; neighbours 3 Fe at 1.87–1.94 Å
O ×1; neighbours 3 Fe at 1.86–1.90 Å
O ×1; neighbours 3 Fe at 1.86–1.92 Å
O ×1; neighbours 3 Fe at 1.89–1.91 Å
O ×1; neighbours 4 Fe at 1.98–2.02 Å
O ×1; neighbours 3 Fe at 1.88–1.91 Å
O ×1; neighbours 3 Fe at 1.84–2.05 Å
O ×1; neighbours 3 Fe at 1.99–2.11 Å, 2 Mg at 2.17 Å
O ×1; neighbours 3 Fe at 1.90 Å
O ×1; neighbours 3 Fe at 1.79–2.00 Å
F ×1; neighbours 3 Fe at 2.03–2.05 Å
F ×1; neighbours 3 Fe at 2.01–2.12 Å
F ×1; neighbours 3 Fe at 2.05–2.14 Å
F ×1; neighbours 3 Fe at 2.07 Å
F ×1; neighbours 3 Fe at 2.06–2.12 Å
F ×1; neighbours 3 Fe at 2.09 Å
F ×1; neighbours 1 Mg at 1.89 Å, 2 Fe at 2.11 Å
F ×1; neighbours 2 Mg at 1.95 Å, 1 Fe at 2.14 Å
F ×1; neighbours 3 Fe at 2.08–2.27 Å
F ×1; neighbours 3 Fe at 2.04–2.09 Å
F ×1; neighbours 1 Mg at 1.95 Å, 3 Fe at 2.19–2.40 Å
F ×1; neighbours 3 Fe at 2.05 Å
Volume 408.3 Å³ per formula unit, formation energy -78.83 eV per formula unit

### MgFe6O6F6
Space group P1 (No. 1), 19 atoms in the conventional cell
Cell: a = 4.895 Å, b = 5.592 Å, c = 7.621 Å, α = 83.62 °, β = 87.51 °, γ = 85.52 °
Mg ×1; neighbours 2 F at 1.91 Å, 4 O at 2.02–2.13 Å
Fe ×1; neighbours 4 O at 1.99–2.07 Å, 2 F at 2.01–2.03 Å
Fe ×1; neighbours 2 F at 1.95–2.08 Å, 3 O at 2.00–2.07 Å
Fe ×1; neighbours 3 O at 1.92–2.03 Å, 2 F at 1.93–2.07 Å
Fe ×1; neighbours 3 O at 1.82–2.06 Å, 3 F at 2.00–2.42 Å
Fe ×1; neighbours 3 O at 1.82–2.06 Å, 3 F at 2.00–2.46 Å
Fe ×1; neighbours 4 F at 1.98–2.05 Å, 2 O at 2.11 Å
O ×1; neighbours 3 Fe at 1.82–2.11 Å
O ×1; neighbours 3 Fe at 1.97–2.07 Å, 1 Mg at 2.13 Å
O ×1; neighbours 3 Fe at 1.93–2.06 Å, 1 Mg at 2.02 Å
O ×1; neighbours 3 Fe at 1.92–2.06 Å, 1 Mg at 2.02 Å
O ×1; neighbours 3 Fe at 1.95–2.07 Å, 1 Mg at 2.11 Å
O ×1; neighbours 3 Fe at 1.82–2.11 Å
F ×1; neighbours 1 Mg at 1.91 Å, 2 Fe at 2.00–2.42 Å
F ×1; neighbours 3 Fe at 1.93–2.05 Å
F ×1; neighbours 3 Fe at 1.98–2.08 Å
F ×1; neighbours 3 Fe at 1.99–2.07 Å
F ×1; neighbours 3 Fe at 1.95–2.04 Å
F ×1; neighbours 1 Mg at 1.91 Å, 2 Fe at 2.00–2.46 Å
Volume 206.5 Å³ per formula unit, formation energy -39.73 eV per formula unit